Crystal structures (calculated, ±0.03 eV/atom)

Mg14ZnSnO16
Space group Pm (No. 6), 32 atoms in the conventional cell
Cell: a = 4.332 Å, b = 8.479 Å, c = 8.484 Å, β = 90.28 °
Mg ×1 at 0.9979 0.5000 0.4999; neighbours 6 O at 1.96–2.19 Å
Mg ×1 at 0.9978 0.0000 0.0017; neighbours 6 O at 1.96–2.19 Å
Mg ×1 at 0.4953 0.5000 0.2488; neighbours 6 O at 2.11–2.17 Å
Mg ×1 at 0.4939 0.5000 0.7505; neighbours 6 O at 2.11–2.17 Å
Mg ×1 at 0.5077 0.0000 0.2431; neighbours 6 O at 2.05–2.22 Å
Mg ×1 at 0.5017 0.0000 0.7581; neighbours 6 O at 2.06–2.29 Å
Mg ×2 at 0.4946 0.2510 0.0003; neighbours 6 O at 2.11–2.17 Å
Mg ×2 at 0.5051 0.2570 0.4991; neighbours 6 O at 2.06–2.24 Å
Mg ×2 at 0.9965 0.2547 0.2458; neighbours 6 O at 2.08–2.17 Å
Mg ×2 at 0.9941 0.2543 0.7548; neighbours 6 O at 2.08–2.17 Å
Zn ×1 at 0.9948 0.5000 0.0001; neighbours 6 O at 2.11–2.17 Å
Sn ×1 at 0.0463 0.0000 0.5031; neighbours 6 O at 1.96–2.38 Å
O ×2 at 0.9946 0.2509 0.0004; neighbours 5 Mg at 2.08–2.17 Å, 1 Zn at 2.11 Å
O ×2 at 0.9885 0.2688 0.4992; neighbours 5 Mg at 1.96–2.24 Å, 1 Sn at 2.29 Å
O ×2 at 0.4949 0.2507 0.2494; neighbours 6 Mg at 2.11–2.17 Å
O ×2 at 0.4926 0.2495 0.7496; neighbours 6 Mg at 2.12–2.17 Å
O ×1 at 0.4949 0.5000 0.9994; neighbours 4 Mg at 2.11 Å, 2 Zn at 2.17 Å
O ×1 at 0.4931 0.5000 0.5000; neighbours 6 Mg at 2.06–2.19 Å
O ×1 at 0.4929 0.0000 0.0010; neighbours 6 Mg at 2.05–2.19 Å
O ×1 at 0.5943 0.0000 0.4921; neighbours 2 Sn at 1.96–2.38 Å, 4 Mg at 2.14–2.29 Å
O ×1 at 0.9954 0.5000 0.2490; neighbours 5 Mg at 2.08–2.17 Å, 1 Zn at 2.11 Å
O ×1 at 0.9939 0.5000 0.7507; neighbours 5 Mg at 2.08–2.17 Å, 1 Zn at 2.12 Å
O ×1 at 0.9965 0.0000 0.2336; neighbours 5 Mg at 1.97–2.22 Å, 1 Sn at 2.30 Å
O ×1 at 0.9807 0.0000 0.7714; neighbours 5 Mg at 1.96–2.26 Å, 1 Sn at 2.30 Å
Volume 311.6 Å³ per formula unit, formation energy -2.810 eV/atom

MgZn4Sn4O8
Space group P1 (No. 1), 17 atoms in the conventional cell
Cell: a = 3.218 Å, b = 8.728 Å, c = 9.363 Å, α = 92.77 °, β = 99.76 °, γ = 98.69 °
Mg ×1 at 0.9805 0.1571 0.1637; neighbours 4 O at 1.94–2.02 Å
Zn ×1 at 0.6332 0.9956 0.7104; neighbours 4 O at 1.95–1.99 Å
Zn ×1 at 0.4800 0.0028 0.3547; neighbours 5 O at 2.01–2.16 Å
Zn ×1 at 0.3802 0.2215 0.9270; neighbours 4 O at 1.95–2.13 Å
Zn ×1 at 0.6354 0.8438 0.0664; neighbours 5 O at 1.98–2.20 Å
Sn ×1 at 0.8888 0.7151 0.4485; neighbours 3 O at 2.08–2.18 Å
Sn ×1 at 0.9755 0.6551 0.8064; neighbours 3 O at 2.07–2.18 Å
Sn ×1 at 0.1095 0.5149 0.1778; neighbours 2 O at 2.07–2.16 Å
Sn ×1 at 0.2062 0.3162 0.5623; neighbours 2 O at 2.10–2.29 Å
O ×1 at 0.0654 0.1599 0.3763; neighbours 1 Mg at 1.96 Å, 2 Zn at 2.08–2.13 Å, 1 Sn at 2.10 Å
O ×1 at 0.0870 0.6852 0.0315; neighbours 2 Zn at 2.04–2.20 Å, 2 Sn at 2.07 Å
O ×1 at 0.9648 0.3196 0.0174; neighbours 2 Zn at 1.97 Å, 1 Mg at 2.02 Å, 1 Sn at 2.16 Å
O ×1 at 0.4923 0.8703 0.5249; neighbours 2 Zn at 1.95–2.01 Å, 2 Sn at 2.17 Å
O ×1 at 0.8662 0.8592 0.2772; neighbours 3 Zn at 1.98–2.16 Å, 1 Sn at 2.08 Å
O ×1 at 0.5663 0.8224 0.8384; neighbours 2 Zn at 1.98–2.11 Å, 2 Sn at 2.15–2.18 Å
O ×1 at 0.1988 0.1312 0.7271; neighbours 3 Zn at 1.95–1.99 Å, 1 Sn at 2.29 Å
O ×1 at 0.4025 0.0547 0.0858; neighbours 2 Mg at 1.94 Å, 2 Zn at 2.10–2.13 Å
Volume 255.4 Å³ per formula unit, formation energy -1.534 eV/atom